# Relaxed crystal structure (computed, ±3 kJ/mol per atom)

### Cs2MoCl6
Space group Fm-3m (No. 225), 36 atoms in the conventional cell
Cell: a = 10.127 Å
Cs ×8 at 0.2500 0.7500 0.7500; neighbours 12 Cl at 3.58 Å
Mo ×4 at 0.5000 0.5000 0.0000; neighbours 6 Cl at 2.38 Å
Cl ×24 at 0.5000 0.7649 0.5000; neighbours 1 Mo at 2.38 Å, 4 Cs at 3.58 Å
Volume 259.6 Å³ per formula unit, formation energy -1483 kJ/mol